Crystal structures of Li3FeF5 (calculated, ±6 kJ/mol)

a) P4_1, 85.1 Å³ per formula unit, relative energy 35.5 kJ/mol; a = 5.604 Å, c = 10.836 Å
   Li: 5 F at 1.85–2.25 Å
   Fe: 8 F at 2.08–2.38 Å
   F: 2 to 4 Li at 1.85–2.25 Å, 1 to 2 Fe at 2.08–2.38 Å
b) Pbca, 91.5 Å³ per formula unit, relative energy 27.6 kJ/mol; a = 5.615 Å, b = 11.339 Å, c = 11.503 Å
   Li: 4 to 5 F at 1.79–2.20 Å
   Fe: 6 F at 1.95–2.18 Å
   F: 2 to 4 Li at 1.79–2.20 Å, 1 to 2 Fe at 1.95–2.18 Å
c) Pnma, 97.1 Å³ per formula unit, relative energy 0.0 kJ/mol; a = 6.472 Å, b = 7.630 Å, c = 7.868 Å
   Li: 4 to 5 F at 1.85–2.00 Å
   Fe: 6 F at 1.98–2.17 Å
   F: 1 to 3 Li at 1.85–2.00 Å, 1 to 2 Fe at 1.98–2.17 Å

* * *

Mixtures of solids and their lowest-energy products at 0 K

2 FeF3 + GeF2 = 2 FeF2 + GeF4   -11 ± 1.8 kcal/mol
2 CuF2 + Th = 2 Cu + ThF4   -247 ± 3 kcal/mol
YbCl3 + MgCl2: no products of lower energy found
Lu2O3 + Sn: no products of lower energy found
SnO2 + 2 PbO = Pb2SnO4   -3 ± 3 kcal/mol
CoCl2 + Ag: no products of lower energy found
SnSe + Ga2Se3: no products of lower energy found
La2Se3 + PbSe: no products of lower energy found

* * *

Relaxed crystal structures (±0.03 eV per atom)

Fe10O9F11
Space group P1 (No. 1), 30 atoms in the conventional cell
Cell: a = 4.617 Å, b = 4.625 Å, c = 15.252 Å, α = 89.99 °, β = 89.96 °, γ = 88.17 °
Fe ×1 at 0.0032 0.0171 0.3055; neighbours 3 O at 1.91–1.93 Å, 3 F at 2.03–2.09 Å
Fe ×1 at 0.0245 0.0296 0.5001; neighbours 2 O at 1.85 Å, 4 F at 1.99–2.10 Å
Fe ×1 at 0.0041 0.0191 0.6949; neighbours 3 O at 1.90–1.93 Å, 3 F at 2.00–2.10 Å
Fe ×1 at 0.0271 0.9852 0.9042; neighbours 2 O at 1.92–2.00 Å, 4 F at 2.02–2.13 Å
Fe ×1 at 0.0380 0.9889 0.0939; neighbours 2 O at 1.83–1.87 Å, 4 F at 2.00–2.10 Å
Fe ×1 at 0.4769 0.4815 0.3886; neighbours 3 O at 1.90 Å, 3 F at 2.09–2.13 Å
Fe ×1 at 0.4911 0.5221 0.7954; neighbours 3 O at 1.89–1.98 Å, 3 F at 2.00–2.14 Å
Fe ×1 at 0.4781 0.4826 0.6112; neighbours 3 O at 1.89–1.91 Å, 3 F at 2.10–2.13 Å
Fe ×1 at 0.4588 0.4937 0.9998; neighbours 3 O at 1.85–1.93 Å, 3 F at 2.08–2.16 Å
Fe ×1 at 0.4950 0.5217 0.2045; neighbours 3 O at 1.90–1.96 Å, 3 F at 2.02–2.10 Å
O ×1 at 0.1895 0.1980 0.4020; neighbours 3 Fe at 1.86–1.91 Å
O ×1 at 0.1901 0.1988 0.5968; neighbours 3 Fe at 1.85–1.93 Å
O ×1 at 0.2055 0.1914 0.0053; neighbours 3 Fe at 1.83–2.00 Å
O ×1 at 0.2921 0.7071 0.2991; neighbours 3 Fe at 1.90–1.93 Å
O ×1 at 0.2917 0.7081 0.6994; neighbours 3 Fe at 1.89–1.93 Å
O ×1 at 0.3187 0.6815 0.8980; neighbours 3 Fe at 1.88–1.92 Å
O ×1 at 0.3129 0.6863 0.1038; neighbours 3 Fe at 1.87–1.93 Å
O ×1 at 0.6969 0.3026 0.2972; neighbours 3 Fe at 1.90–1.96 Å
O ×1 at 0.6972 0.3034 0.7015; neighbours 3 Fe at 1.89–1.98 Å
F ×1 at 0.2030 0.2014 0.7966; neighbours 3 Fe at 2.00–2.10 Å
F ×1 at 0.1988 0.1966 0.2000; neighbours 3 Fe at 2.03–2.07 Å
F ×1 at 0.3019 0.6916 0.4992; neighbours 3 Fe at 1.99–2.11 Å
F ×1 at 0.6851 0.3085 0.4992; neighbours 3 Fe at 2.00–2.10 Å
F ×1 at 0.7067 0.2920 0.8997; neighbours 3 Fe at 2.02–2.14 Å
F ×1 at 0.7074 0.2888 0.1039; neighbours 3 Fe at 2.03–2.16 Å
F ×1 at 0.7939 0.8028 0.4053; neighbours 3 Fe at 2.07–2.13 Å
F ×1 at 0.8067 0.8073 0.7958; neighbours 3 Fe at 2.00–2.12 Å
F ×1 at 0.7942 0.8036 0.5929; neighbours 3 Fe at 2.07–2.13 Å
F ×1 at 0.8119 0.8111 0.1995; neighbours 3 Fe at 2.02–2.10 Å
F ×1 at 0.7989 0.7777 0.0067; neighbours 3 Fe at 2.00–2.13 Å
Volume 325.5 Å³ per formula unit, formation energy -63.31 eV per formula unit

---

Fe4O7F
Space group Amm2 (No. 38), 48 atoms in the conventional cell
Cell: a = 6.273 Å, b = 5.769 Å, c = 13.173 Å
Fe ×4 at 0.5000 0.2462 0.7552; neighbours 5 O at 1.85–1.92 Å, 1 F at 2.04 Å
Fe ×2 at 0.0000 0.5000 0.7540; neighbours 6 O at 1.85–2.18 Å
Fe ×2 at 0.0000 0.0000 0.7408; neighbours 5 O at 1.87–1.94 Å, 1 F at 2.06 Å
Fe ×2 at 0.5000 0.0000 0.9922; neighbours 5 O at 1.87–1.89 Å, 1 F at 2.05 Å
Fe ×2 at 0.5000 0.0000 0.5025; neighbours 6 O at 1.88–2.12 Å
Fe ×4 at 0.0000 0.7570 0.5041; neighbours 5 O at 1.85–1.93 Å, 1 F at 2.05 Å
O ×2 at 0.5000 0.0000 0.8499; neighbours 3 Fe at 1.87–1.89 Å
O ×2 at 0.5000 0.5000 0.8415; neighbours 3 Fe at 1.85–2.12 Å
O ×8 at 0.1952 0.2601 0.7496; neighbours 3 Fe at 1.85–1.94 Å
O ×8 at 0.3070 0.2518 0.9998; neighbours 3 Fe at 1.88–1.93 Å
O ×2 at 0.5000 0.0000 0.6613; neighbours 3 Fe at 1.88–2.09 Å
O ×2 at 0.0000 0.5000 0.9095; neighbours 3 Fe at 1.88–2.05 Å
O ×2 at 0.0000 0.0000 0.5990; neighbours 3 Fe at 1.87 Å
O ×2 at 0.0000 0.5000 0.5884; neighbours 3 Fe at 1.85–2.18 Å
F ×2 at 0.5000 0.5000 0.6476; neighbours 3 Fe at 2.04 Å
F ×2 at 0.0000 0.0000 0.8971; neighbours 3 Fe at 2.05 Å
Volume 119.2 Å³ per formula unit, formation energy -17.31 eV per formula unit

---

Fe3OF5
Space group P-1 (No. 2), 18 atoms in the conventional cell
Cell: a = 4.662 Å, b = 5.589 Å, c = 7.937 Å, α = 88.22 °, β = 89.14 °, γ = 87.75 °
Fe ×2 at 0.5281 0.6620 0.3133; neighbours 5 F at 2.02–2.17 Å, 1 O at 2.03 Å
Fe ×1 at 0.5000 0.0000 0.0000; neighbours 2 O at 1.92 Å, 4 F at 2.00–2.04 Å
Fe ×2 at 0.9956 0.1715 0.3368; neighbours 6 F at 1.95–2.11 Å
Fe ×1 at 0.0000 0.5000 0.0000; neighbours 2 O at 1.91 Å, 4 F at 2.04 Å
O ×2 at 0.7104 0.7192 0.0823; neighbours 3 Fe at 1.91–2.03 Å
F ×2 at 0.7887 0.2161 0.1023; neighbours 3 Fe at 2.04–2.11 Å
F ×2 at 0.8031 0.8663 0.4327; neighbours 3 Fe at 2.02–2.08 Å
F ×2 at 0.8129 0.5203 0.7683; neighbours 3 Fe at 2.04–2.11 Å
F ×2 at 0.6990 0.0212 0.7753; neighbours 3 Fe at 1.97–2.13 Å
F ×2 at 0.6893 0.3626 0.4434; neighbours 3 Fe at 1.95–2.17 Å
Volume 103.3 Å³ per formula unit, formation energy -20.70 eV per formula unit

---

Fe6O5F7
Space group C2 (No. 5), 36 atoms in the conventional cell
Cell: a = 8.826 Å, b = 6.721 Å, c = 7.132 Å, β = 111.46 °
Fe ×2 at 0.0000 0.3332 0.5000; neighbours 2 O at 1.99 Å, 4 F at 2.10 Å
Fe ×4 at 0.6720 0.3380 0.6499; neighbours 3 O at 1.89–2.00 Å, 3 F at 2.03–2.13 Å
Fe ×2 at 0.0000 0.3063 0.0000; neighbours 3 O at 1.89–1.95 Å, 3 F at 2.04–2.18 Å
Fe ×4 at 0.1490 0.8449 0.1742; neighbours 2 O at 1.83–1.88 Å, 4 F at 1.99–2.05 Å
O ×4 at 0.0600 0.8341 0.3684; neighbours 3 Fe at 1.83–2.00 Å
O ×4 at 0.8989 0.3328 0.7079; neighbours 3 Fe at 1.89–1.99 Å
O ×2 at 0.0000 0.0248 0.0000; neighbours 3 Fe at 1.88 Å
F ×4 at 0.6789 0.6379 0.6840; neighbours 3 Fe at 2.03–2.10 Å
F ×2 at 0.0000 0.6311 0.0000; neighbours 3 Fe at 2.04–2.18 Å
F ×4 at 0.2376 0.3301 0.0295; neighbours 3 Fe at 2.04–2.13 Å
F ×4 at 0.1746 0.5344 0.6803; neighbours 3 Fe at 1.99–2.10 Å
Volume 196.9 Å³ per formula unit, formation energy -38.26 eV per formula unit

* * *

Crystal structures of Li3Fe2F9 (±2 kcal/mol)

A) P2_1/c, 174.5 Å³ per formula unit, energy above the lowest 0.0 kcal/mol; a = 7.499 Å, b = 8.422 Å, c = 12.871 Å, β = 120.8 °
   Li: 4 to 5 F at 1.83–2.16 Å
   Fe: 6 F at 1.81–2.13 Å
   F: 1 to 2 Fe at 1.81–2.13 Å, 1 to 3 Li at 1.83–2.16 Å

B) P-62c, 152.8 Å³ per formula unit, energy above the lowest 5.9 kcal/mol; a = 4.958 Å, c = 14.355 Å
   Li: 3 to 6 F at 1.78–2.11 Å
   Fe: 6 F at 1.86–2.03 Å
   F: 1 to 2 Li at 1.78–2.11 Å, 1 to 2 Fe at 1.86–2.03 Å

* * *

Relaxed crystal structure (±0.03 eV per atom)

MgFe2O2F2
Space group Amm2 (No. 38), 14 atoms in the conventional cell
Cell: a = 3.802 Å, b = 3.411 Å, c = 13.126 Å
Mg ×2; neighbours 3 F at 1.90–1.93 Å, 2 O at 2.03 Å
Fe ×2; neighbours 2 O at 1.97 Å, 2 F at 2.11 Å
Fe ×2; neighbours 4 O at 1.98–2.09 Å, 2 F at 2.37 Å
O ×2; neighbours 4 Fe at 1.97–2.09 Å
O ×2; neighbours 2 Fe at 1.98 Å, 2 Mg at 2.03 Å
F ×2; neighbours 2 Mg at 1.90 Å, 2 Fe at 2.37 Å
F ×2; neighbours 1 Mg at 1.93 Å, 2 Fe at 2.11 Å
Volume 85.1 Å³ per formula unit, formation energy -15.97 eV per formula unit

* * *

Mixtures of solids and their lowest-energy products at 0 K

FeF2 + Sn: no products of lower energy found

Gd2O3 + PtO2: no products of lower energy found